## QZn11 in I4_1/amd (No. 141): Q = La, Ce, Pr, Nd and Eu (calculated, from a machine-learned potential, ±0.05 eV/atom)

compound  a (Å)   c (Å)  formation energy (eV/atom)
LaZn11    10.630  6.845  -0.244
CeZn11    10.592  6.825  -0.240
PrZn11    10.579  6.811  -0.237
NdZn11    10.568  6.802  -0.231
EuZn11    10.653  6.845  -0.196

* * *

## ZZn2 in Imma (No. 74): Z = La, Ce, Pr, Nd, Sm, Gd, Tb, Dy and Ho (±1.2 kcal/mol per atom)

{"compound": "LaZn2", "a (Å)": "4.660", "b (Å)": "7.598", "c (Å)": "7.559", "Z–Zn distance (Å)": "3.15", "formation energy (kcal/mol)": "−25"}
{"compound": "CeZn2", "a (Å)": "4.623", "b (Å)": "7.488", "c (Å)": "7.458", "Z–Zn distance (Å)": "3.12", "formation energy (kcal/mol)": "−25"}
{"compound": "PrZn2", "a (Å)": "4.590", "b (Å)": "7.425", "c (Å)": "7.480", "Z–Zn distance (Å)": "3.11", "formation energy (kcal/mol)": "−26"}
{"compound": "NdZn2", "a (Å)": "4.570", "b (Å)": "7.371", "c (Å)": "7.476", "Z–Zn distance (Å)": "3.10", "formation energy (kcal/mol)": "−26"}
{"compound": "SmZn2", "a (Å)": "4.525", "b (Å)": "7.275", "c (Å)": "7.509", "Z–Zn distance (Å)": "3.09", "formation energy (kcal/mol)": "−27"}
{"compound": "GdZn2", "a (Å)": "4.488", "b (Å)": "7.144", "c (Å)": "7.595", "Z–Zn distance (Å)": "3.07", "formation energy (kcal/mol)": "−26"}
{"compound": "TbZn2", "a (Å)": "4.472", "b (Å)": "7.117", "c (Å)": "7.539", "Z–Zn distance (Å)": "3.06", "formation energy (kcal/mol)": "−27"}
{"compound": "DyZn2", "a (Å)": "4.456", "b (Å)": "7.056", "c (Å)": "7.558", "Z–Zn distance (Å)": "3.05", "formation energy (kcal/mol)": "−27"}
{"compound": "HoZn2", "a (Å)": "4.443", "b (Å)": "7.011", "c (Å)": "7.552", "Z–Zn distance (Å)": "3.04", "formation energy (kcal/mol)": "−28"}

* * *

## RZn5 in P6/mmm (No. 191): R = La, Ce, Pr, Nd, Sm and Eu (±0.05 eV per atom)

| compound | a (Å) | c (Å) | R–Zn distance (Å) | formation energy (eV per formula unit) |
| --- | --- | --- | --- | --- |
| LaZn5 | 5.434 | 4.247 | 3.14 | -1.92 |
| CeZn5 | 5.385 | 4.238 | 3.11 | -1.93 |
| PrZn5 | 5.368 | 4.227 | 3.10 | -1.93 |
| NdZn5 | 5.353 | 4.218 | 3.09 | -1.90 |
| SmZn5 | 5.331 | 4.204 | 3.08 | -1.85 |
| EuZn5 | 5.440 | 4.263 | 3.14 | -1.41 |

* * *

## ZnJGe2O6 in C2/c (No. 15): J = V, Cr, Fe, Co and Ni (±0.03 eV per atom)

| compound | a (Å) | b (Å) | c (Å) | β (°) | J–O distance (Å) | formation energy from the elements (eV per formula unit) |
| --- | --- | --- | --- | --- | --- | --- |
| ZnVGe2O6 | 9.716 | 9.064 | 5.151 | 101.3 | 2.10 | -20.09 |
| ZnCrGe2O6 | 9.683 | 8.889 | 5.228 | 98.2 | 2.04 | -19.15 |
| ZnFeGe2O6 | 9.692 | 9.064 | 5.166 | 101.4 | 2.08 | -18.68 |
| ZnCoGe2O6 | 9.671 | 8.997 | 5.167 | 102.0 | 2.07 | -18.33 |
| ZnNiGe2O6 | 9.608 | 8.918 | 5.150 | 102.0 | 2.04 | -18.33 |